Crystal structure (computed, from a machine-learned potential, ±0.03 eV per atom)

MgMn4O8
Space group C2/m (No. 12), 26 atoms in the conventional cell
Cell: a = 15.225 Å, b = 2.831 Å, c = 8.710 Å, β = 120.11 °
Mg ×2; neighbours 6 O at 1.98–2.10 Å
Mn ×4; neighbours 5 O at 1.85–2.17 Å
Mn ×4; neighbours 6 O at 1.88–2.02 Å
O ×4; neighbours 3 Mn at 2.02 Å, 2 Mg at 2.10 Å
O ×4; neighbours 2 Mn at 1.88 Å, 1 Mg at 1.98 Å
O ×4; neighbours 3 Mn at 1.85–2.17 Å
O ×4; neighbours 3 Mn at 1.88–1.92 Å
Volume 162.4 Å³ per formula unit, formation energy -25.42 eV per formula unit

---

Crystal structures (±3 kJ/mol per atom)

### MgMn2O5
Space group Cmcm (No. 63), 32 atoms in the conventional cell
Cell: a = 3.647 Å, b = 9.524 Å, c = 11.127 Å
Mg ×4 at 0.0000 0.4108 0.2500; neighbours 6 O at 1.96–2.32 Å
Mn ×8 at 0.5000 0.2249 0.0967; neighbours 5 O at 1.67–1.95 Å
O ×4 at 0.0000 0.1911 0.7500; neighbours 2 Mn at 1.88 Å, 2 Mg at 2.07 Å
O ×8 at 0.5000 0.2289 0.5789; neighbours 3 Mn at 1.89–1.95 Å, 1 Mg at 2.32 Å
O ×8 at 0.5000 0.0522 0.1221; neighbours 1 Mn at 1.67 Å, 1 Mg at 1.96 Å
Volume 96.6 Å³ per formula unit, formation energy -1460 kJ/mol

---

### MgMn2O4
Space group C2/m (No. 12), 14 atoms in the conventional cell
Cell: a = 5.586 Å, b = 2.813 Å, c = 9.538 Å, β = 96.82 °
Mg ×2 at 0.5000 0.5000 0.5000; neighbours 6 O at 2.10–2.14 Å
Mn ×4 at 0.5591 0.5000 0.2219; neighbours 5 O at 1.86–2.05 Å, 2 Mn at 2.81 Å
O ×4 at 0.8444 0.5000 0.6253; neighbours 2 Mn at 2.05 Å, 3 Mg at 2.10–2.14 Å
O ×4 at 0.8773 0.5000 0.1381; neighbours 3 Mn at 1.86–2.03 Å
Volume 74.4 Å³ per formula unit, formation energy -1451 kJ/mol